Relaxed crystal structures (computed, machine-learned potential, ±0.05 eV per atom)

Li2SnB2O6
Space group P1 (No. 1), 44 atoms in the conventional cell
Cell: a = 5.243 Å, b = 8.605 Å, c = 10.318 Å, α = 89.99 °, β = 88.21 °, γ = 89.84 °
Li ×1 at 0.3390 0.5349 0.5860; neighbours 4 O at 1.94–1.98 Å
Li ×1 at 0.3720 0.5462 0.0944; neighbours 4 O at 1.87–2.40 Å
Li ×1 at 0.6490 0.4417 0.8349; neighbours 4 O at 1.86–2.10 Å
Li ×1 at 0.4230 0.3974 0.3364; neighbours 4 O at 1.92–2.05 Å
Li ×1 at 0.3696 0.0536 0.9419; neighbours 4 O at 1.92–2.15 Å
Li ×1 at 0.0225 0.9500 0.2201; neighbours 4 O at 1.91–2.05 Å
Li ×1 at 0.8287 0.6343 0.6127; neighbours 5 O at 2.01–2.30 Å
Li ×1 at 0.8938 0.9730 0.6817; neighbours 4 O at 1.82–2.32 Å
Sn ×1 at 0.1356 0.7078 0.8695; neighbours 6 O at 2.01–2.09 Å
Sn ×1 at 0.3886 0.2038 0.6290; neighbours 6 O at 1.99–2.31 Å
Sn ×1 at 0.6219 0.8004 0.3761; neighbours 6 O at 2.00–2.17 Å
Sn ×1 at 0.8672 0.3014 0.1164; neighbours 6 O at 2.00–2.12 Å
B ×1 at 0.1674 0.7023 0.3885; neighbours 3 O at 1.36–1.39 Å
B ×1 at 0.1789 0.3533 0.8700; neighbours 3 O at 1.37–1.39 Å
B ×1 at 0.3226 0.2146 0.1220; neighbours 3 O at 1.35–1.39 Å
B ×1 at 0.3518 0.8466 0.6314; neighbours 3 O at 1.36–1.40 Å
B ×1 at 0.6521 0.1604 0.3675; neighbours 3 O at 1.36–1.39 Å
B ×1 at 0.6880 0.7980 0.8628; neighbours 3 O at 1.36–1.39 Å
B ×1 at 0.8558 0.6585 0.1271; neighbours 3 O at 1.36–1.38 Å
B ×1 at 0.8465 0.3166 0.6253; neighbours 3 O at 1.37 Å
O ×1 at 0.0903 0.6781 0.0641; neighbours 1 B at 1.38 Å, 1 Li at 1.89 Å, 1 Sn at 2.03 Å
O ×1 at 0.0974 0.3603 0.6125; neighbours 1 B at 1.37 Å, 1 Li at 1.98 Å, 1 Sn at 2.04 Å
O ×1 at 0.1224 0.1140 0.1043; neighbours 1 B at 1.38 Å, 2 Li at 1.91–2.15 Å, 1 Sn at 2.09 Å
O ×1 at 0.2461 0.9902 0.6455; neighbours 1 B at 1.36 Å, 1 Li at 1.88 Å, 1 Sn at 1.99 Å
O ×1 at 0.2021 0.7196 0.6705; neighbours 1 B at 1.40 Å, 2 Li at 1.94–2.19 Å, 1 Sn at 2.07 Å
O ×1 at 0.2456 0.3607 0.1648; neighbours 1 B at 1.39 Å, 2 Li at 1.87–2.05 Å, 1 Sn at 2.12 Å
O ×1 at 0.2459 0.8454 0.3426; neighbours 1 B at 1.38 Å, 1 Li at 1.97 Å, 1 Sn at 2.05 Å
O ×1 at 0.3249 0.2296 0.8236; neighbours 1 B at 1.39 Å, 1 Li at 1.96 Å, 1 Sn at 2.04 Å
O ×1 at 0.3008 0.4958 0.8700; neighbours 1 B at 1.38 Å, 2 Li at 1.91–2.40 Å, 1 Sn at 2.02 Å
O ×1 at 0.3729 0.6023 0.4062; neighbours 1 B at 1.39 Å, 2 Li at 1.92–1.95 Å, 1 Sn at 2.17 Å
O ×1 at 0.4290 0.1979 0.4367; neighbours 1 B at 1.39 Å, 1 Sn at 1.99 Å, 1 Li at 2.01 Å
O ×1 at 0.4430 0.8430 0.8896; neighbours 1 B at 1.36 Å, 1 Li at 1.92 Å, 1 Sn at 2.01 Å
O ×1 at 0.5586 0.1751 0.0773; neighbours 1 B at 1.35 Å, 1 Sn at 2.00 Å, 1 Li at 2.03 Å
O ×1 at 0.5939 0.8216 0.5798; neighbours 1 B at 1.38 Å, 2 Li at 2.06–2.32 Å, 1 Sn at 2.11 Å
O ×1 at 0.6465 0.4213 0.6324; neighbours 1 B at 1.38 Å, 3 Li at 1.96–2.10 Å, 1 Sn at 2.31 Å
O ×1 at 0.7234 0.5207 0.1245; neighbours 1 B at 1.38 Å, 1 Li at 1.89 Å, 1 Sn at 2.03 Å
O ×1 at 0.7523 0.7829 0.1911; neighbours 1 B at 1.36 Å, 1 Sn at 2.01 Å, 1 Li at 2.05 Å
O ×1 at 0.7706 0.1644 0.6399; neighbours 1 B at 1.38 Å, 1 Li at 1.82 Å, 1 Sn at 2.04 Å
O ×1 at 0.7632 0.6467 0.8336; neighbours 1 B at 1.39 Å, 2 Li at 1.86–2.30 Å, 1 Sn at 2.07 Å
O ×1 at 0.7568 0.2860 0.3033; neighbours 1 B at 1.37 Å, 1 Sn at 2.00 Å, 1 Li at 2.01 Å
O ×1 at 0.7563 0.0162 0.3551; neighbours 1 B at 1.36 Å, 1 Sn at 2.00 Å, 1 Li at 2.02 Å
O ×1 at 0.8901 0.8986 0.8629; neighbours 1 B at 1.37 Å, 1 Li at 1.98 Å, 1 Sn at 2.09 Å
O ×1 at 0.9234 0.6663 0.4244; neighbours 1 B at 1.36 Å, 1 Li at 2.01 Å, 1 Sn at 2.03 Å
O ×1 at 0.9374 0.3365 0.9213; neighbours 1 B at 1.37 Å, 1 Li at 1.99 Å, 1 Sn at 2.06 Å
Volume 116.3 Å³ per formula unit, formation energy -26.46 eV per formula unit

---

Tb2FeCo3
Space group R-3m (No. 166), 18 atoms in the conventional cell
Cell: a = 5.210 Å, c = 12.039 Å
Tb ×6 at 0.3333 0.6667 0.0396; neighbours 9 Co at 2.90–3.02 Å, 3 Fe at 3.05 Å, 4 Tb at 3.06–3.16 Å
Fe ×3 at 0.3333 0.6667 0.6667; neighbours 6 Co at 2.51 Å, 6 Tb at 3.05 Å
Co ×9 at 0.6667 0.8333 0.8333; neighbours 2 Fe at 2.51 Å, 4 Co at 2.60 Å, 6 Tb at 2.90–3.02 Å
Volume 94.3 Å³ per formula unit, formation energy -1.04 eV per formula unit
Same arrangement of atoms: Sc2Co3Al, Dy2Co3Al, Zr2V3Fe, MgLa2Al3

---

Sc6Zr25O59
Space group P1 (No. 1), 180 atoms in the conventional cell
Cell: a = 12.875 Å, b = 12.885 Å, c = 12.895 Å, α = 100.53 °, β = 99.78 °, γ = 99.74 °
Zr: neighbours 7 to 8 O at 2.02–3.01 Å
Sc: neighbours 7 to 8 O at 2.05–2.77 Å
O: neighbours 0 to 2 Sc at 2.05–2.77 Å, 2 to 4 Zr at 2.02–3.01 Å
Volume 1013.9 Å³ per formula unit, formation energy -341.74 eV per formula unit

---

Mn3OF5
Space group Pmn2_1 (No. 31), 18 atoms in the conventional cell
Cell: a = 9.775 Å, b = 4.714 Å, c = 4.727 Å
Mn ×2 at 0.0000 0.7743 0.0213; neighbours 1 O at 1.77 Å, 5 F at 1.99–2.05 Å
Mn ×4 at 0.3406 0.7582 0.9833; neighbours 1 O at 2.05 Å, 5 F at 2.07–2.22 Å
O ×2 at 0.5000 0.9586 0.7854; neighbours 3 Mn at 1.77–2.05 Å
F ×4 at 0.1615 0.9502 0.8118; neighbours 3 Mn at 2.04–2.13 Å
F ×2 at 0.0000 0.4774 0.7207; neighbours 3 Mn at 1.99–2.22 Å
F ×4 at 0.3341 0.4307 0.6910; neighbours 3 Mn at 2.05–2.16 Å
Volume 108.9 Å³ per formula unit, formation energy -24.47 eV per formula unit

---

RbMg6LaO8
Space group P1 (No. 1), 16 atoms in the conventional cell
Cell: a = 5.594 Å, b = 5.695 Å, c = 8.056 Å, α = 95.30 °, β = 98.13 °, γ = 114.55 °
Rb ×1 at 0.8602 0.7162 0.4089; neighbours 11 O at 2.65–3.76 Å
La ×1 at 0.0247 0.8913 0.9812; neighbours 6 O at 2.30–2.55 Å
Mg ×1 at 0.3500 0.5314 0.0107; neighbours 4 O at 1.99–2.08 Å
Mg ×1 at 0.4786 0.7631 0.6594; neighbours 4 O at 1.91–2.04 Å
Mg ×1 at 0.1341 0.3570 0.2814; neighbours 4 O at 1.90–1.99 Å
Mg ×1 at 0.9439 0.3900 0.6874; neighbours 5 O at 1.97–2.26 Å
Mg ×1 at 0.5152 0.0364 0.2837; neighbours 4 O at 1.95–2.09 Å
Mg ×1 at 0.3783 0.2597 0.6603; neighbours 4 O at 1.96–2.01 Å
O ×1 at 0.8153 0.0253 0.1920; neighbours 2 Mg at 1.95 Å, 1 La at 2.43 Å, 1 Rb at 2.65 Å
O ×1 at 0.2950 0.7479 0.8430; neighbours 3 Mg at 1.91–2.26 Å, 1 La at 2.35 Å
O ×1 at 0.2076 0.6845 0.1861; neighbours 3 Mg at 1.99–2.01 Å, 1 La at 2.46 Å, 2 Rb at 2.87–3.76 Å
O ×1 at 0.7109 0.5808 0.7377; neighbours 3 Mg at 1.96–2.07 Å, 1 La at 2.42 Å, 1 Rb at 2.96 Å
O ×1 at 0.1310 0.2204 0.8208; neighbours 3 Mg at 1.97–2.04 Å, 1 La at 2.30 Å
O ×1 at 0.1902 0.4321 0.5224; neighbours 4 Mg at 1.90–2.01 Å, 3 Rb at 3.02–3.70 Å
O ×1 at 0.4023 0.2896 0.1772; neighbours 3 Mg at 1.97–2.08 Å, 1 La at 2.55 Å, 1 Rb at 2.93 Å
O ×1 at 0.5628 0.0743 0.5477; neighbours 4 Mg at 1.97–2.19 Å, 3 Rb at 3.33–3.69 Å
Volume 227.9 Å³ per formula unit, formation energy -44.54 eV per formula unit

---

K2PdN4O8
Space group P2_1/c (No. 14), 60 atoms in the conventional cell
Cell: a = 9.111 Å, b = 12.628 Å, c = 7.710 Å, β = 96.33 °
K ×4 at 0.3503 0.1826 0.3499; neighbours 9 O at 2.65–3.10 Å
K ×4 at 0.8180 0.3433 0.0831; neighbours 9 O at 2.72–3.43 Å
Pd ×2 at 0.5000 0.5000 0.5000; neighbours 4 N at 2.01–2.05 Å
Pd ×2 at 0.0000 0.0000 0.0000; neighbours 4 N at 2.02 Å
N ×4 at 0.4188 0.4754 0.2447; neighbours 2 O at 1.23 Å, 1 Pd at 2.05 Å
N ×4 at 0.6104 0.3625 0.4916; neighbours 2 O at 1.23 Å, 1 Pd at 2.01 Å
N ×4 at 0.9913 0.0715 0.2334; neighbours 2 O at 1.23 Å, 1 Pd at 2.02 Å
N ×4 at 0.8822 0.6253 0.5719; neighbours 2 O at 1.23 Å, 1 Pd at 2.02 Å
O ×4 at 0.3818 0.1149 0.6970; neighbours 1 N at 1.23 Å, 2 K at 2.79–2.84 Å
O ×4 at 0.5702 0.2142 0.0746; neighbours 1 N at 1.24 Å, 3 K at 2.78–3.10 Å
O ×4 at 0.7129 0.3528 0.4008; neighbours 1 N at 1.23 Å, 2 K at 2.73–2.96 Å
O ×4 at 0.9194 0.6748 0.7073; neighbours 1 N at 1.23 Å, 2 K at 2.74–3.04 Å
O ×4 at 0.7710 0.6530 0.4755; neighbours 1 N at 1.24 Å, 2 K at 2.65–2.77 Å
O ×4 at 0.0876 0.4469 0.8558; neighbours 1 N at 1.24 Å, 3 K at 2.81–3.43 Å
O ×4 at 0.8906 0.3658 0.7526; neighbours 1 N at 1.23 Å, 2 K at 2.72–2.99 Å
O ×4 at 0.4078 0.9509 0.6383; neighbours 1 N at 1.24 Å, 2 K at 2.77–2.87 Å
Volume 220.4 Å³ per formula unit, formation energy -10.35 eV per formula unit

---

CaN2O6
Space group Pa-3 (No. 205), 36 atoms in the conventional cell
Cell: a = 7.485 Å
Ca ×4 at 0.5000 0.0000 0.0000; neighbours 12 O at 2.54–2.79 Å
N ×8 at 0.8398 0.8398 0.8398; neighbours 3 O at 1.25 Å
O ×24 at 0.2601 0.7838 0.5249; neighbours 1 N at 1.25 Å, 2 Ca at 2.54–2.79 Å
Volume 104.8 Å³ per formula unit, formation energy -10.07 eV per formula unit
Same arrangement of atoms: PbN2O6

---

Ag2BaCu2O4
Space group P4/mmm (No. 123), 9 atoms in the conventional cell
Cell: a = 4.014 Å, c = 7.750 Å
Ba ×1 at 0.0000 0.0000 0.0000; neighbours 8 O at 2.68 Å
Cu ×2 at 0.5000 0.5000 0.2383; neighbours 4 O at 2.01 Å
Ag ×2 at 0.0000 0.5000 0.5000; neighbours 2 O at 2.10 Å
O ×4 at 0.5000 0.0000 0.2295; neighbours 2 Cu at 2.01 Å, 1 Ag at 2.10 Å, 2 Ba at 2.68 Å
Volume 124.9 Å³ per formula unit, formation energy -8.67 eV per formula unit

Mg14BSn polymorphs (±7 meV/atom)

A) P-6m2, 339.3 Å³ per formula unit, relative energy 58 meV/atom
   Mg: 10 to 12 Mg at 2.99–3.22 Å, 0 to 2 Sn at 3.12–3.19 Å
   Sn: 12 Mg at 3.12–3.19 Å
B) Pm, 347.3 Å³ per formula unit, relative energy 0 meV/atom
   Mg: 9 to 11 Mg at 2.91–3.50 Å, 0 to 1 B at 2.44–2.65 Å, 0 to 2 Sn at 2.97–3.31 Å
   Sn: 12 Mg at 2.97–3.31 Å
   B: 8 Mg at 2.44–2.65 Å